# Crystal structures (computed, ±0.07 eV per atom)

### LuNiSn2
Space group Pnma (No. 62), 48 atoms in the conventional cell
Cell: a = 15.802 Å, b = 4.361 Å, c = 14.241 Å
Lu ×4 at 0.6471 0.2500 0.8989
Lu ×4 at 0.8702 0.2500 0.7748
Lu ×4 at 0.3495 0.2500 0.4710
Ni ×4 at 0.1914 0.7500 0.7424
Ni ×4 at 0.7996 0.2500 0.5484
Ni ×4 at 0.0528 0.2500 0.1057
Sn ×4 at 0.7144 0.2500 0.3980
Sn ×4 at 0.9713 0.2500 0.2655
Sn ×4 at 0.1750 0.2500 0.3669
Sn ×4 at 0.1821 0.2500 0.8216
Sn ×4 at 0.4577 0.2500 0.9470
Sn ×4 at 0.0203 0.2500 0.9204
Volume 81.8 Å³ per formula unit, formation energy -2.44 eV per formula unit

---

### Lu6Ni2Sn
Space group Immm (No. 71), 36 atoms in the conventional cell
Cell: a = 9.123 Å, b = 9.332 Å, c = 9.874 Å
Lu ×8 at 0.6936 0.5000 0.6755
Lu ×8 at 0.2882 0.3158 0.0000
Lu ×8 at 0.5000 0.7944 0.2643
Ni ×4 at 0.5000 0.3504 0.5000
Ni ×4 at 0.0000 0.0000 0.3779
Sn ×2 at 0.0000 0.5000 0.0000
Sn ×2 at 0.0000 0.5000 0.5000
Volume 210.2 Å³ per formula unit, formation energy -4.04 eV per formula unit

---

### LuNiSn4
Space group Cmmm (No. 65), 24 atoms in the conventional cell
Cell: a = 4.322 Å, b = 27.888 Å, c = 4.383 Å
Lu ×4 at 0.5000 0.8060 0.5000
Ni ×4 at 0.5000 0.5527 0.0000
Sn ×2 at 0.5000 0.0000 0.0000
Sn ×2 at 0.5000 0.5000 0.5000
Sn ×4 at 0.5000 0.7141 0.0000
Sn ×4 at 0.0000 0.6109 0.0000
Sn ×4 at 0.5000 0.6102 0.5000
Volume 132.1 Å³ per formula unit, formation energy -2.24 eV per formula unit

---

### Lu3Np
Space group Pm-3m (No. 221), 4 atoms in the conventional cell
Cell: a = 4.850 Å
Lu ×3 at 0.5000 0.0000 0.0000
Np ×1 at 0.5000 0.5000 0.5000
Volume 114.1 Å³ per formula unit, formation energy 0.74 eV per formula unit